# Relaxed crystal structures (calculated, from a machine-learned potential, ±0.05 eV per atom)

TiCu2In
Space group P4/mmm (No. 123), 4 atoms in the conventional cell
Cell: a = 3.154 Å, c = 6.152 Å
Ti ×1; neighbours 8 Cu at 2.65 Å, 2 In at 3.08 Å, 4 Ti at 3.15 Å
In ×1; neighbours 8 Cu at 2.77 Å, 2 Ti at 3.08 Å, 4 In at 3.15 Å
Cu ×2; neighbours 4 Ti at 2.65 Å, 4 In at 2.77 Å, 6 Cu at 2.86–3.30 Å
Volume 61.2 Å³ per formula unit, formation energy -0.24 eV per formula unit

Zr2TcAg
Space group Fm-3m (No. 225), 16 atoms in the conventional cell
Cell: a = 6.664 Å
Zr ×8; neighbours 4 Tc at 2.89 Å, 4 Ag at 2.89 Å, 6 Zr at 3.33 Å
Tc ×4; neighbours 8 Zr at 2.89 Å, 6 Ag at 3.33 Å
Ag ×4; neighbours 8 Zr at 2.89 Å, 6 Tc at 3.33 Å
Volume 74.0 Å³ per formula unit, formation energy -0.75 eV per formula unit

LiMn2P2O10
Space group P2_1 (No. 4), 30 atoms in the conventional cell
Cell: a = 4.840 Å, b = 10.037 Å, c = 6.857 Å, β = 107.58 °
Li ×2; neighbours 6 O at 2.00–2.18 Å
Mn ×2; neighbours 6 O at 1.85–1.91 Å, 1 Mn at 2.82 Å
Mn ×2; neighbours 6 O at 1.80–1.94 Å, 1 Mn at 2.82 Å
P ×2; neighbours 4 O at 1.51–1.55 Å
P ×2; neighbours 4 O at 1.52–1.55 Å
O ×2; neighbours 1 P at 1.52 Å, 1 Mn at 1.90 Å, 1 Li at 2.18 Å
O ×2; neighbours 2 Mn at 1.84–1.87 Å, 1 Li at 2.09 Å
O ×2; neighbours 1 P at 1.53 Å, 1 Mn at 1.86 Å
O ×2; neighbours 1 P at 1.53 Å, 1 Mn at 1.85 Å
O ×2; neighbours 1 P at 1.53 Å, 1 Mn at 1.91 Å
O ×2; neighbours 2 Mn at 1.80–1.85 Å, 1 Li at 2.10 Å
O ×2; neighbours 1 P at 1.53 Å, 1 Mn at 1.94 Å, 1 Li at 2.16 Å
O ×2; neighbours 1 P at 1.51 Å, 1 Mn at 1.84 Å
O ×2; neighbours 1 P at 1.55 Å, 1 Mn at 1.91 Å, 1 Li at 2.16 Å
O ×2; neighbours 1 P at 1.55 Å, 1 Mn at 1.90 Å, 1 Li at 2.00 Å
Volume 158.8 Å³ per formula unit, formation energy -30.69 eV per formula unit

# Relaxed crystal structures (±0.03 eV per atom)

### MgSnV3O8
Space group Cm (No. 8), 26 atoms in the conventional cell
Cell: a = 12.350 Å, b = 3.880 Å, c = 6.775 Å, β = 106.93 °
Mg ×2 at 0.8239 0.0000 0.9894; neighbours 5 O at 1.98–2.05 Å
V ×2 at 0.8982 0.5000 0.3271; neighbours 6 O at 1.86–2.21 Å
V ×2 at 0.6019 0.0000 0.6938; neighbours 6 O at 1.92–2.11 Å
V ×2 at 0.7966 0.5000 0.6895; neighbours 6 O at 1.80–2.14 Å
Sn ×2 at 0.6888 0.0000 0.2858; neighbours 6 O at 1.94–2.53 Å
O ×2 at 0.6375 0.5000 0.6769; neighbours 3 V at 1.94–2.00 Å
O ×2 at 0.7343 0.5000 0.3601; neighbours 2 Sn at 2.04 Å, 2 V at 2.10–2.14 Å
O ×2 at 0.8565 0.5000 0.9863; neighbours 2 V at 1.93–2.21 Å, 2 Mg at 1.98 Å
O ×2 at 0.9305 0.5000 0.6349; neighbours 3 V at 1.80–2.04 Å
O ×2 at 0.5547 0.0000 0.3802; neighbours 2 V at 1.86–2.03 Å, 1 Sn at 1.94 Å
O ×2 at 0.6584 0.0000 0.9887; neighbours 1 V at 1.92 Å, 1 Sn at 1.94 Å, 1 Mg at 2.04 Å
O ×2 at 0.7691 0.0000 0.6739; neighbours 3 V at 1.97–2.11 Å, 1 Mg at 2.05 Å, 1 Sn at 2.53 Å
O ×2 at 0.8597 0.0000 0.2933; neighbours 1 Mg at 1.98 Å, 2 V at 1.99 Å, 1 Sn at 2.10 Å
Volume 155.3 Å³ per formula unit, formation energy -30.53 eV per formula unit

---

### Ag2S
Space group Cmcm (No. 63), 12 atoms in the conventional cell
Cell: a = 4.752 Å, b = 6.937 Å, c = 7.038 Å
Ag ×4 at 0.5000 0.0000 0.5000; neighbours 2 S at 2.42 Å
Ag ×4 at 0.5000 0.6247 0.7500; neighbours 3 S at 2.51–2.67 Å
S ×4 at 0.5000 0.7609 0.2500; neighbours 5 Ag at 2.42–2.67 Å
Volume 58.0 Å³ per formula unit, formation energy -0.31 eV per formula unit